Relaxed crystal structures (calculated, machine-learned potential, ±0.05 eV/atom)

### Tm2TcCu
Space group Fm-3m (No. 225), 16 atoms in the conventional cell
Cell: a = 6.746 Å
Tm ×8 at 0.7500 0.7500 0.7500; neighbours 4 Tc at 2.92 Å, 4 Cu at 2.92 Å, 6 Tm at 3.37 Å
Cu ×4 at 0.5000 0.5000 0.0000; neighbours 8 Tm at 2.92 Å, 6 Tc at 3.37 Å
Tc ×4 at 0.5000 0.5000 0.5000; neighbours 8 Tm at 2.92 Å, 6 Cu at 3.37 Å
Volume 76.8 Å³ per formula unit, formation energy -0.120 eV/atom
Same arrangement of atoms: ZrIr2Zn, CrCo2Si, YPd2Pb, MnCo2Ga

### HoAl3C12H36
Space group C2/c (No. 15), 208 atoms in the conventional cell
Cell: a = 10.731 Å, b = 15.628 Å, c = 12.378 Å, β = 103.48 °
Ho ×4 at 0.5000 0.2282 0.2500; neighbours 6 C at 2.48–2.50 Å, 3 Al at 3.04 Å
Al ×4 at 0.5000 0.0338 0.2500; neighbours 4 C at 1.97–2.09 Å, 1 Ho at 3.04 Å
Al ×8 at 0.5421 0.3230 0.0459; neighbours 4 C at 1.97–2.08 Å, 1 Ho at 3.05 Å
H ×8 at 0.3092 0.2930 0.1067; neighbours 1 C at 1.10 Å
H ×8 at 0.5905 0.1459 0.4309; neighbours 1 C at 1.10 Å
H ×8 at 0.8481 0.8896 0.0581; neighbours 1 C at 1.10 Å
H ×8 at 0.7039 0.1479 0.3464; neighbours 1 C at 1.10 Å
H ×8 at 0.7265 0.2373 0.0786; neighbours 1 C at 1.09 Å
H ×8 at 0.4018 0.2234 0.8971; neighbours 1 C at 1.09 Å
H ×8 at 0.3919 0.3723 0.1987; neighbours 1 C at 1.10 Å
H ×8 at 0.6686 0.0546 0.4056; neighbours 1 C at 1.10 Å
H ×8 at 0.6448 0.1627 0.1368; neighbours 1 C at 1.10 Å
H ×8 at 0.1471 0.9654 0.1343; neighbours 1 C at 1.09 Å
H ×8 at 0.7302 0.2477 0.2168; neighbours 1 C at 1.10 Å
H ×8 at 0.5416 0.2517 0.8559; neighbours 1 C at 1.09 Å
H ×8 at 0.4175 0.3262 0.8422; neighbours 1 C at 1.10 Å
H ×8 at 0.4619 0.9403 0.4096; neighbours 1 C at 1.10 Å
H ×8 at 0.3436 0.9189 0.2884; neighbours 1 C at 1.09 Å
H ×8 at 0.3306 0.0099 0.3686; neighbours 1 C at 1.10 Å
H ×8 at 0.1063 0.9714 0.9880; neighbours 1 C at 1.09 Å
H ×8 at 0.2438 0.9146 0.0566; neighbours 1 C at 1.10 Å
C ×8 at 0.6226 0.1122 0.3641; neighbours 3 H at 1.10 Å, 1 Al at 2.09 Å, 1 Ho at 2.48 Å
C ×8 at 0.3987 0.9704 0.3372; neighbours 3 H at 1.09 Å, 1 Al at 1.97 Å
C ×8 at 0.6645 0.2318 0.1369; neighbours 3 H at 1.09 Å, 1 Al at 2.08 Å, 1 Ho at 2.50 Å
C ×8 at 0.3877 0.3399 0.1189; neighbours 3 H at 1.10 Å, 1 Al at 2.08 Å, 1 Ho at 2.49 Å
C ×8 at 0.4690 0.2762 0.8969; neighbours 3 H at 1.09 Å, 1 Al at 1.97 Å
C ×8 at 0.1443 0.9289 0.0582; neighbours 3 H at 1.09 Å, 1 Al at 1.97 Å
Volume 504.7 Å³ per formula unit, formation energy -0.194 eV/atom